Relaxed crystal structures (computed, ±1.2 kcal/mol per atom)

### Li2Be2H4NF7
Space group P2_12_12_1 (No. 19), 64 atoms in the conventional cell
Cell: a = 4.870 Å, b = 9.923 Å, c = 12.175 Å
Li ×4 at 0.4522 0.6494 0.5000; neighbours 4 F at 1.81–1.85 Å
Li ×4 at 0.0561 0.3432 0.5015; neighbours 4 F at 1.80–1.85 Å
Be ×4 at 0.5535 0.4003 0.6382; neighbours 4 F at 1.53–1.58 Å
Be ×4 at 0.9629 0.5922 0.3713; neighbours 4 F at 1.51–1.58 Å
H ×4 at 0.1585 0.6104 0.7039; neighbours 1 N at 1.02 Å
H ×4 at 0.8185 0.6412 0.7034; neighbours 1 N at 1.02 Å
H ×4 at 0.5334 0.4359 0.3093; neighbours 1 N at 1.03 Å
H ×4 at 0.0265 0.7291 0.7862; neighbours 1 N at 1.03 Å
N ×4 at 0.9918 0.6372 0.7504; neighbours 4 H at 1.02 Å
F ×4 at 0.4758 0.5504 0.6276; neighbours 1 Be at 1.54 Å, 1 Li at 1.84 Å
F ×4 at 0.0735 0.4506 0.3826; neighbours 1 Be at 1.51 Å, 1 Li at 1.80 Å
F ×4 at 0.4082 0.3163 0.5496; neighbours 1 Be at 1.54 Å, 2 Li at 1.83–1.85 Å
F ×4 at 0.0946 0.6852 0.4588; neighbours 1 Be at 1.55 Å, 2 Li at 1.85 Å
F ×4 at 0.8644 0.3804 0.6281; neighbours 1 Be at 1.53 Å, 1 Li at 1.84 Å
F ×4 at 0.6490 0.5929 0.3822; neighbours 1 Be at 1.53 Å, 1 Li at 1.81 Å
F ×4 at 0.4602 0.3487 0.7547; neighbours 2 Be at 1.58 Å
Volume 147.1 Å³ per formula unit, formation energy -931 kcal/mol

---

### LiBeH5N2F4
Space group Pna2_1 (No. 33), 52 atoms in the conventional cell
Cell: a = 9.757 Å, b = 8.784 Å, c = 5.043 Å
Li ×4 at 0.1814 0.5637 0.2590; neighbours 4 F at 1.82–1.88 Å
Be ×4 at 0.3418 0.8718 0.2582; neighbours 4 F at 1.53–1.57 Å
H ×4 at 0.3777 0.6190 0.7649; neighbours 1 N at 1.02 Å
H ×4 at 0.4888 0.5415 0.5600; neighbours 1 N at 1.02 Å
H ×4 at 0.1576 0.8004 0.7173; neighbours 1 N at 1.03 Å
H ×4 at 0.0471 0.7259 0.9349; neighbours 1 N at 1.03 Å
H ×4 at 0.0265 0.6976 0.6084; neighbours 1 N at 1.02 Å
N ×4 at 0.4775 0.5882 0.7450; neighbours 2 H at 1.02 Å, 1 N at 1.44 Å
N ×4 at 0.0565 0.7740 0.7502; neighbours 3 H at 1.02 Å, 1 N at 1.44 Å
F ×4 at 0.3047 0.8879 0.5580; neighbours 1 Be at 1.56 Å, 1 Li at 1.85 Å
F ×4 at 0.5022 0.8590 0.2413; neighbours 1 Be at 1.57 Å, 1 Li at 1.88 Å
F ×4 at 0.2779 0.7280 0.1397; neighbours 1 Be at 1.53 Å, 1 Li at 1.82 Å
F ×4 at 0.2030 0.5151 0.6074; neighbours 1 Be at 1.54 Å, 1 Li at 1.82 Å
Volume 108.1 Å³ per formula unit, formation energy -506 kcal/mol

---

### BeH4NF3
Space group P2_1/c (No. 14), 36 atoms in the conventional cell
Cell: a = 5.679 Å, b = 4.557 Å, c = 14.153 Å, β = 113.54 °
Be ×4 at 0.4757 0.3231 0.1838; neighbours 4 F at 1.50–1.59 Å
H ×4 at 0.0989 0.7710 0.1383; neighbours 1 N at 1.02 Å
H ×4 at 0.8318 0.9486 0.1259; neighbours 1 N at 1.03 Å
H ×4 at 0.8389 0.5777 0.1263; neighbours 1 N at 1.03 Å
H ×4 at 0.8497 0.7652 0.0256; neighbours 1 N at 1.03 Å
N ×4 at 0.9037 0.7655 0.1044; neighbours 4 H at 1.02 Å
F ×4 at 0.4746 0.6623 0.2105; neighbours 2 Be at 1.59 Å
F ×4 at 0.2189 0.2435 0.1021; neighbours 1 Be at 1.50 Å
F ×4 at 0.7050 0.2678 0.1567; neighbours 1 Be at 1.52 Å
Volume 83.9 Å³ per formula unit, formation energy -381 kcal/mol